## Ternary fluorides from PdF2 and fluorides of the alkali metals (computed, ±0.06 eV)

| element | reaction | energy per formula unit of product (eV) |
| --- | --- | --- |
| K | KF + 2 PdF2 ⟶ KPd2F5 | −0.61 |
| Rb | RbF + 2 PdF2 ⟶ RbPd2F5 | −0.82 |
| Cs | CsF + 2 PdF2 ⟶ CsPd2F5 | −0.99 |

## Ternary fluorides from TcF4 and fluorides of the alkali metals (±6 kJ/mol)

{"element": "Na", "reaction": "2 NaF + TcF4 ⟶ Na2TcF6", "energy per formula unit of product (kJ/mol)": "−179", "change in volume (%)": "−0.5"}
{"element": "K", "reaction": "2 KF + TcF4 ⟶ K2TcF6", "energy per formula unit of product (kJ/mol)": "−251", "change in volume (%)": "−9.2"}
{"element": "Cs", "reaction": "2 CsF + TcF4 ⟶ Cs2TcF6", "energy per formula unit of product (kJ/mol)": "−304", "change in volume (%)": "−6.5"}

## Ternary fluorides from LaF3 and fluorides of the alkali metals (±0.04 eV)

element,reaction,reaction energy per formula unit formed (eV)
Na,NaF + LaF3 -> NaLaF4,0.04
K,KF + LaF3 -> KLaF4,-0.23
Rb,RbF + LaF3 -> RbLaF4,-0.24

## Ternary fluorides from BaF2 and fluorides of the 3d metals (±1.5 kcal/mol)

element  reaction                  reaction energy per formula unit formed (kcal/mol)
Fe       FeF2 + 2 BaF2 -> Ba2FeF6  2
Co       CoF2 + 2 BaF2 -> Ba2CoF6  1
Ni       NiF2 + 2 BaF2 -> Ba2NiF6  -1
Cu       CuF2 + 2 BaF2 -> Ba2CuF6  -5
Zn       ZnF2 + 2 BaF2 -> Ba2ZnF6  0

## Ternary fluorides from ThF4 and fluorides of the alkali metals (±0.12 eV)

Na: reaction NaF + 3 ThF4 ⟶ NaTh3F13; energy per formula unit of product 0.48 eV; change in volume -8.4 %. Rb: reaction RbF + 3 ThF4 ⟶ RbTh3F13; energy per formula unit of product -1.30 eV; change in volume -10.5 %. Cs: reaction CsF + 3 ThF4 ⟶ CsTh3F13; energy per formula unit of product -1.40 eV; change in volume -11.9 %.

## Ternary fluorides from CsF and fluorides of the 5d metals (±0.07 eV)

Hf: reaction HfF4 + 2 CsF -> Cs2HfF6; energy per formula unit of product -1.63 eV; change in volume 3.5 %. Ir: reaction IrF4 + 2 CsF -> Cs2IrF6; energy per formula unit of product -2.91 eV; change in volume -3.5 %. Pt: reaction PtF4 + 2 CsF -> Cs2PtF6; energy per formula unit of product -3.09 eV; change in volume -3.5 %.

## Ternary fluorides from BrF3 and fluorides of the alkali metals (±0.04 eV)

| element | reaction | energy per formula unit of product (eV) |
| --- | --- | --- |
| Na | NaF + BrF3 = NaBrF4 | -0.30 |
| K | KF + BrF3 = KBrF4 | -0.76 |
| Rb | RbF + BrF3 = RbBrF4 | -0.20 |
| Cs | CsF + BrF3 = CsBrF4 | -0.94 |

## Isostructural XF3, X = La, Ce, Pr and Nd, P-3 (No. 147) (±0.03 eV/atom)

| compound | a (Å) | c (Å) | volume per formula unit (Å³) | X–F distance (Å) | energy of formation (eV/atom) |
| --- | --- | --- | --- | --- | --- |
| LaF3 | 7.143 | 7.311 | 53.8 | 2.40 | −4.469 |
| CeF3 | 7.080 | 7.237 | 52.4 | 2.38 | −4.431 |
| PrF3 | 7.023 | 7.183 | 51.1 | 2.36 | −4.405 |
| NdF3 | 6.978 | 7.145 | 50.2 | 2.34 | −4.403 |

## Ternary fluorides from ClF5 and fluorides of the pnictogens (±1.7 kcal/mol)

{"element": "As", "reaction": "AsF3 + ClF5 → AsClF8", "reaction energy per formula unit formed (kcal/mol)": "−95", "change in volume (%)": "−3.1"}
{"element": "Sb", "reaction": "SbF3 + ClF5 → SbClF8", "reaction energy per formula unit formed (kcal/mol)": "−99", "change in volume (%)": "−0.6"}
{"element": "Bi", "reaction": "BiF3 + ClF5 → BiClF8", "reaction energy per formula unit formed (kcal/mol)": "−14", "change in volume (%)": "9.7"}

## Average K voltages between lowest structures, 0 K (±0.13 V)

composition without K  step              K per unit of it  voltage against K metal (V)
BiF5                   BiF5 to K2BiF5    0 to 2            5.69
CoF3                   CoF3 to KCoF3     0 to 1            5.20
CoF4                   KCoF4 to K2CoF4   1 to 2            4.54
CoF6                   K2CoF6 to K3CoF6  2 to 3            5.35